## Crystal structure (computed, ±0.05 eV/atom)

KCa2H11P4O18
Space group P1 (No. 1), 36 atoms in the conventional cell
Cell: a = 5.636 Å, b = 6.187 Å, c = 12.248 Å, α = 76.43 °, β = 84.43 °, γ = 65.34 °
K ×1 at 0.4832 0.0088 0.5419
Ca ×1 at 0.0076 0.2927 0.9037
Ca ×1 at 0.0043 0.6993 0.1033
P ×1 at 0.1152 0.6281 0.6437
P ×1 at 0.5073 0.2085 0.0987
P ×1 at 0.5031 0.7862 0.9051
P ×1 at 0.8250 0.3896 0.3661
H ×1 at 0.9786 0.4830 0.4969
H ×1 at 0.0301 0.9343 0.2973
H ×1 at 0.2746 0.6927 0.3076
H ×1 at 0.4428 0.5067 0.5239
H ×1 at 0.3739 0.5847 0.8125
H ×1 at 0.6227 0.0733 0.8001
H ×1 at 0.3827 0.9329 0.2054
H ×1 at 0.6328 0.4118 0.1900
H ×1 at 0.7998 0.3261 0.6999
H ×1 at 0.9588 0.0252 0.4806
H ×1 at 0.9672 0.0545 0.7059
O ×1 at 0.0447 0.4060 0.4281
O ×1 at 0.2570 0.3166 0.0348
O ×1 at 0.1322 0.5642 0.7707
O ×1 at 0.1513 0.8239 0.2524
O ×1 at 0.0823 0.8917 0.5975
O ×1 at 0.4695 0.0323 0.8189
O ×1 at 0.4699 0.4028 0.1696
O ×1 at 0.3896 0.4527 0.6021
O ×1 at 0.7626 0.1417 0.0378
O ×1 at 0.2484 0.8535 0.9668
O ×1 at 0.5586 0.5499 0.4014
O ×1 at 0.5384 0.5938 0.8337
O ×1 at 0.8676 0.1108 0.4053
O ×1 at 0.5421 0.9619 0.1833
O ×1 at 0.8658 0.1700 0.7534
O ×1 at 0.8738 0.4296 0.2415
O ×1 at 0.7514 0.6790 0.9706
O ×1 at 0.9009 0.5817 0.6000
Volume 377.3 Å³ per formula unit, formation energy -2.082 eV/atom

* * *

## Crystal structure (±5 kJ/mol per atom)

### NaCaMn2H2P3O12
Space group C2/c (No. 15), 84 atoms in the conventional cell
Cell: a = 12.459 Å, b = 12.432 Å, c = 6.684 Å, β = 115.26 °
Na ×4 at 0.0000 0.9490 0.2500
Ca ×4 at 0.0000 0.2863 0.2500
Mn ×8 at 0.2812 0.6633 0.3610
P ×4 at 0.0000 0.6916 0.2500
P ×8 at 0.7137 0.3962 0.1145
H ×8 at 0.1260 0.4993 0.3004
O ×8 at 0.9544 0.2358 0.5432
O ×8 at 0.0983 0.6196 0.2400
O ×8 at 0.8389 0.1687 0.0987
O ×8 at 0.1518 0.4218 0.3397
O ×8 at 0.7174 0.3297 0.3079
O ×8 at 0.3504 0.5021 0.4060
Volume 234.1 Å³ per formula unit, formation energy −5067 kJ/mol